# Crystal structures (calculated, ±0.05 eV per atom)

### CH2BN
Space group P-1 (No. 2), 30 atoms in the conventional cell
Cell: a = 4.475 Å, b = 8.529 Å, c = 9.901 Å, α = 107.96 °, β = 92.10 °, γ = 102.82 °
B ×2 at 0.3844 0.1750 0.4277
B ×2 at 0.3087 0.1829 0.9086
B ×2 at 0.0107 0.4958 0.2473
H ×2 at 0.8859 0.5819 0.3356
H ×2 at 0.6108 0.2577 0.5083
H ×2 at 0.2170 0.5765 0.2042
H ×2 at 0.1230 0.1037 0.9628
H ×2 at 0.1893 0.1025 0.4820
H ×2 at 0.2063 0.2742 0.8593
C ×2 at 0.1465 0.3754 0.3141
C ×2 at 0.5844 0.2954 0.0286
C ×2 at 0.4856 0.0394 0.2994
N ×2 at 0.5653 0.9415 0.2088
N ×2 at 0.2503 0.2901 0.3625
N ×2 at 0.7691 0.3793 0.1219
Volume 58.0 Å³ per formula unit, formation energy -0.06 eV per formula unit

### C3H12BN
Space group R3m (No. 160), 51 atoms in the conventional cell
Cell: a = 8.869 Å, c = 5.802 Å
B ×3 at 0.0000 0.0000 0.9211
H ×9 at 0.1790 0.0895 0.3673
H ×18 at 0.2465 0.2235 0.6186
H ×9 at 0.7424 0.2576 0.3150
C ×9 at 0.1806 0.0903 0.5552
N ×3 at 0.0000 0.0000 0.6440
Volume 131.7 Å³ per formula unit, formation energy -2.97 eV per formula unit

### C3H15B5N
Space group P2_1/c (No. 14), 192 atoms in the conventional cell
Cell: a = 8.219 Å, b = 16.292 Å, c = 11.706 Å, β = 100.75 °
B ×4 at 0.1471 0.1720 0.3624
B ×4 at 0.8769 0.8030 0.7931
B ×4 at 0.1179 0.4362 0.8260
B ×4 at 0.9871 0.3622 0.7609
B ×4 at 0.3254 0.1968 0.2986
B ×4 at 0.7120 0.8625 0.8365
B ×4 at 0.7155 0.9575 0.7523
B ×4 at 0.5618 0.6127 0.2225
B ×4 at 0.6776 0.6019 0.1174
B ×4 at 0.9058 0.5884 0.3293
H ×4 at 0.8482 0.8375 0.1514
H ×4 at 0.4928 0.7315 0.4238
H ×4 at 0.0513 0.4163 0.4157
H ×4 at 0.2867 0.0033 0.9706
H ×4 at 0.4159 0.8931 0.7163
H ×4 at 0.6832 0.8710 0.2891
H ×4 at 0.0221 0.8908 0.2328
H ×4 at 0.1565 0.0730 0.6213
H ×4 at 0.6810 0.8496 0.9304
H ×4 at 0.4146 0.5243 0.3673
H ×4 at 0.5910 0.9209 0.0821
H ×4 at 0.7043 0.2474 0.6639
H ×4 at 0.6857 0.4724 0.2729
H ×4 at 0.3381 0.6802 0.5741
H ×4 at 0.7196 0.4217 0.0474
H ×4 at 0.1313 0.9891 0.7793
H ×4 at 0.5751 0.3176 0.9307
H ×4 at 0.1477 0.7065 0.4800
H ×4 at 0.5527 0.1677 0.6312
H ×4 at 0.0795 0.2578 0.1529
H ×4 at 0.0651 0.4911 0.8764
H ×4 at 0.8409 0.1437 0.2536
H ×4 at 0.1656 0.8853 0.5584
H ×4 at 0.1938 0.7478 0.6234
H ×4 at 0.3872 0.0838 0.4796
H ×4 at 0.0206 0.0542 0.0860
H ×4 at 0.8765 0.7892 0.5556
H ×4 at 0.3942 0.2388 0.8240
H ×4 at 0.3501 0.0242 0.6746
H ×4 at 0.8885 0.3517 0.0880
C ×4 at 0.2459 0.7280 0.5491
C ×4 at 0.9134 0.6043 0.6644
C ×4 at 0.3381 0.4769 0.3960
C ×4 at 0.7869 0.3702 0.0196
C ×4 at 0.3962 0.7228 0.9007
C ×4 at 0.7395 0.5689 0.8065
N ×4 at 0.1991 0.4579 0.2994
N ×4 at 0.6723 0.2995 0.9948
Volume 192.5 Å³ per formula unit, formation energy -3.53 eV per formula unit

### C3H30B20N2
Space group P2_12_12_1 (No. 19), 220 atoms in the conventional cell
Cell: a = 10.260 Å, b = 10.692 Å, c = 17.086 Å
B ×4 at 0.2127 0.3106 0.3632
B ×4 at 0.2997 0.3950 0.2990
B ×4 at 0.2195 0.2430 0.2680
B ×4 at 0.0751 0.3083 0.3072
B ×4 at 0.1424 0.4558 0.3364
B ×4 at 0.2643 0.3589 0.1980
B ×4 at 0.0987 0.3006 0.2033
B ×4 at 0.0443 0.4479 0.2509
B ×4 at 0.2066 0.5111 0.2461
B ×4 at 0.1347 0.4442 0.1670
B ×4 at 0.3841 0.3443 0.3769
B ×4 at 0.4803 0.4392 0.3246
B ×4 at 0.4493 0.4631 0.4326
B ×4 at 0.4860 0.2970 0.4475
B ×4 at 0.5255 0.2701 0.3454
B ×4 at 0.5957 0.5200 0.3921
B ×4 at 0.5992 0.4173 0.4761
B ×4 at 0.6525 0.2837 0.4154
B ×4 at 0.6500 0.3806 0.3283
B ×4 at 0.7251 0.4270 0.4113
H ×4 at 0.2609 0.9407 0.4850
H ×4 at 0.3428 0.7490 0.5355
H ×4 at 0.4624 0.8691 0.5320
H ×4 at 0.4605 0.7488 0.4586
H ×4 at 0.4558 0.0257 0.4323
H ×4 at 0.3226 0.0311 0.3655
H ×4 at 0.4450 0.9139 0.3550
H ×4 at 0.1675 0.7491 0.4428
H ×4 at 0.2779 0.7482 0.3624
H ×4 at 0.1570 0.8680 0.3698
H ×4 at 0.9485 0.1500 0.3237
H ×4 at 0.8728 0.2841 0.3355
H ×4 at 0.9681 0.2307 0.4045
H ×4 at 0.2030 0.2625 0.4254
H ×4 at 0.2623 0.1406 0.2617
H ×4 at 0.1188 0.5261 0.3883
H ×4 at 0.3526 0.3385 0.1549
H ×4 at 0.0400 0.2252 0.1661
H ×4 at 0.9396 0.4961 0.2534
H ×4 at 0.2491 0.6146 0.2429
H ×4 at 0.1142 0.4871 0.1043
H ×4 at 0.4701 0.5038 0.2680
H ×4 at 0.3741 0.5321 0.4630
H ×4 at 0.4390 0.2253 0.4927
H ×4 at 0.5135 0.1824 0.3035
H ×4 at 0.6109 0.6296 0.3840
H ×4 at 0.6131 0.4387 0.5443
H ×4 at 0.7131 0.1922 0.4315
H ×4 at 0.7103 0.3775 0.2687
H ×4 at 0.8365 0.4560 0.4192
C ×4 at 0.4017 0.8071 0.4971
C ×4 at 0.3901 0.9703 0.3964
C ×4 at 0.2224 0.8071 0.4023
N ×4 at 0.9591 0.2388 0.3451
N ×4 at 0.3146 0.8851 0.4480
Volume 468.6 Å³ per formula unit, formation energy -6.54 eV per formula unit

### C4H4BN5
Space group I4_1/a (No. 88), 56 atoms in the conventional cell, origin choice 2
Cell: a = 7.021 Å, c = 14.512 Å
B ×4 at 0.5000 0.7500 0.6250
H ×16 at 0.0924 0.3237 0.6662
C ×16 at 0.3911 0.8996 0.6877
N ×16 at 0.3125 0.0095 0.7334
N ×4 at 0.0000 0.2500 0.6250
Volume 178.9 Å³ per formula unit, formation energy 0.10 eV per formula unit

### NaH14B7C2N2O14
Space group P-1 (No. 2), 80 atoms in the conventional cell
Cell: a = 7.660 Å, b = 8.671 Å, c = 11.187 Å, α = 97.79 °, β = 95.78 °, γ = 105.65 °
Na ×2 at 0.6311 0.8834 0.9594
B ×2 at 0.2795 0.8805 0.8198
B ×2 at 0.2108 0.6466 0.9344
B ×2 at 0.9913 0.7935 0.9016
B ×2 at 0.3221 0.8848 0.6046
B ×2 at 0.5575 0.0760 0.7620
B ×2 at 0.8929 0.2041 0.7923
B ×2 at 0.6977 0.3667 0.7513
H ×2 at 0.1620 0.4507 0.0045
H ×2 at 0.3415 0.9044 0.4379
H ×2 at 0.0797 0.0875 0.8239
H ×2 at 0.7319 0.6141 0.7991
H ×2 at 0.9711 0.8129 0.6398
H ×2 at 0.7916 0.8826 0.6655
H ×2 at 0.7712 0.6877 0.6539
H ×2 at 0.7711 0.6488 0.2468
H ×2 at 0.7229 0.4516 0.2566
H ×2 at 0.5713 0.5479 0.2876
H ×2 at 0.6245 0.7585 0.4705
H ×2 at 0.8461 0.8653 0.4475
H ×2 at 0.9444 0.6183 0.4274
H ×2 at 0.7386 0.5058 0.4728
C ×2 at 0.7686 0.7628 0.4848
C ×2 at 0.7985 0.6050 0.4254
N ×2 at 0.8299 0.7897 0.6181
N ×2 at 0.7112 0.5616 0.2968
O ×2 at 0.3185 0.7363 0.8635
O ×2 at 0.0497 0.6768 0.9585
O ×2 at 0.1309 0.9223 0.8789
O ×2 at 0.2623 0.5226 0.9740
O ×2 at 0.8153 0.7696 0.8685
O ×2 at 0.2093 0.8337 0.6868
O ×2 at 0.5007 0.9717 0.6394
O ×2 at 0.4429 0.0140 0.8486
O ×2 at 0.2495 0.8467 0.4834
O ×2 at 0.7481 0.0772 0.7985
O ×2 at 0.8740 0.3533 0.7722
O ×2 at 0.5489 0.2392 0.7456
O ×2 at 0.0666 0.1879 0.7976
O ×2 at 0.6695 0.5119 0.7301
Volume 350.8 Å³ per formula unit, formation energy -63.67 eV per formula unit

### C16H52B3N12O12
Space group P1 (No. 1), 95 atoms in the conventional cell
Cell: a = 9.299 Å, b = 10.751 Å, c = 10.754 Å, α = 94.44 °, β = 94.05 °, γ = 91.60 °
B: neighbours 3 to 4 O at 1.36–1.48 Å
H: neighbours 0 to 1 N at 1.01–1.03 Å, 0 to 1 C at 1.09 Å
C: neighbours 0 to 3 N at 1.26–1.38 Å, 0 to 3 H at 1.09 Å, 0 to 1 O at 1.40–1.43 Å
N: neighbours 0 to 2 H at 1.01–1.03 Å, 1 C at 1.26–1.38 Å, 0 to 1 N at 1.59 Å, 0 to 1 O at 1.43 Å
O: neighbours 1 C at 1.40–1.43 Å, 0 to 1 B at 1.36–1.48 Å, 0 to 1 N at 1.43 Å
Volume 1068.5 Å³ per formula unit, formation energy -36.08 eV per formula unit

### C5H20B2NP
Space group Pca2_1 (No. 29), 116 atoms in the conventional cell
Cell: a = 15.234 Å, b = 6.524 Å, c = 9.761 Å
B ×4 at 0.5301 0.7227 0.7687
B ×4 at 0.6353 0.9441 0.9241
P ×4 at 0.4277 0.8416 0.8563
H ×4 at 0.4772 0.1801 0.9142
H ×4 at 0.4204 0.1733 0.7547
H ×4 at 0.3603 0.1617 0.9113
H ×4 at 0.3448 0.8223 0.6488
H ×4 at 0.3343 0.5959 0.7489
H ×4 at 0.2748 0.8212 0.7954
H ×4 at 0.3333 0.8032 0.0513
H ×4 at 0.4044 0.5881 0.0300
H ×4 at 0.4451 0.8194 0.1015
H ×4 at 0.5356 0.8199 0.6639
H ×4 at 0.5082 0.5468 0.7466
H ×4 at 0.5799 0.9627 0.0130
H ×4 at 0.6292 0.0785 0.8383
H ×4 at 0.7088 0.9394 0.9746
H ×4 at 0.6839 0.5731 0.0095
H ×4 at 0.5682 0.5836 0.0267
H ×4 at 0.6159 0.4145 0.9050
H ×4 at 0.6795 0.5468 0.6987
H ×4 at 0.6925 0.8166 0.6780
H ×4 at 0.7524 0.6854 0.8067
C ×4 at 0.4210 0.1176 0.8600
C ×4 at 0.3359 0.7627 0.7522
C ×4 at 0.4001 0.7548 0.0265
C ×4 at 0.6217 0.5641 0.9541
C ×4 at 0.6903 0.6917 0.7517
N ×4 at 0.6187 0.7294 0.8506
Volume 242.5 Å³ per formula unit, formation energy -5.90 eV per formula unit